# Relaxed crystal structures (calculated, ±0.03 eV/atom)

### BiVO4
Space group I4_1/a (No. 88), 24 atoms in the conventional cell, origin choice 2
Cell: a = 5.094 Å, c = 11.579 Å
V ×4 at 0.0000 0.7500 0.8750; neighbours 4 O at 1.73 Å
Bi ×4 at 0.5000 0.2500 0.8750; neighbours 8 O at 2.41–2.46 Å
O ×16 at 0.1403 0.4993 0.7959; neighbours 1 V at 1.73 Å, 2 Bi at 2.41–2.46 Å
Volume 75.1 Å³ per formula unit, formation energy -1.949 eV/atom
Same arrangement of atoms: EuVO4, LaAsO4, SmAsO4, LuVO4

---

### BaCaDySbO6
Space group F-43m (No. 216), 40 atoms in the conventional cell
Cell: a = 8.314 Å
Ba ×4 at 0.2500 0.2500 0.2500; neighbours 12 O at 2.94 Å
Ca ×4 at 0.7500 0.7500 0.7500; neighbours 12 O at 2.94 Å
Dy ×4 at 0.0000 0.0000 0.5000; neighbours 6 O at 2.19 Å
Sb ×4 at 0.0000 0.5000 0.5000; neighbours 6 O at 1.96 Å
O ×24 at 0.0000 0.5000 0.2639; neighbours 1 Sb at 1.96 Å, 1 Dy at 2.19 Å, 2 Ca at 2.94 Å, 2 Ba at 2.94 Å
Volume 143.7 Å³ per formula unit, formation energy -2.932 eV/atom
Same arrangement of atoms: BaEuBiSnO6, SrCaDyNbO6, NaPrYFeO6, EuZrSnVO6


# Relaxed crystal structures (±0.05 eV per atom)

### CrGe
Space group P2_13 (No. 198), 8 atoms in the conventional cell
Cell: a = 4.763 Å
Cr ×4; neighbours 7 Ge at 2.41–2.66 Å, 6 Cr at 2.92 Å
Ge ×4; neighbours 7 Cr at 2.41–2.66 Å
Volume 27.0 Å³ per formula unit, formation energy -0.05 eV per formula unit
Same arrangement of atoms: ReSi, FeGe, RhSi, AgHg

### NdTaO4
Space group P2_1/c (No. 14), 24 atoms in the conventional cell
Cell: a = 7.552 Å, b = 5.438 Å, c = 7.672 Å, β = 99.66 °
Nd ×4; neighbours 8 O at 2.30–2.77 Å
Ta ×4; neighbours 6 O at 1.91–2.05 Å
O ×4; neighbours 1 Ta at 1.91 Å, 3 Nd at 2.34–2.77 Å
O ×4; neighbours 1 Ta at 2.02 Å, 3 Nd at 2.30–2.49 Å
O ×4; neighbours 2 Ta at 1.96–2.04 Å, 1 Nd at 2.44 Å
O ×4; neighbours 2 Ta at 1.95–2.05 Å, 1 Nd at 2.62 Å
Volume 77.6 Å³ per formula unit, formation energy -21.12 eV per formula unit

### Mn4TiO10
Space group C2/m (No. 12), 120 atoms in the conventional cell
Cell: a = 9.915 Å, b = 5.664 Å, c = 23.623 Å, β = 97.64 °
Ti ×4; neighbours 6 O at 1.96 Å, 6 Mn at 2.88 Å
Ti ×4; neighbours 6 O at 1.95 Å, 6 Mn at 2.85–2.88 Å
Mn ×2; neighbours 6 O at 1.91 Å, 2 Ti at 2.89 Å
Mn ×4; neighbours 6 O at 1.90 Å, 2 Ti at 2.89 Å
Mn ×4; neighbours 6 O at 1.90 Å, 1 Ti at 2.89 Å
Mn ×4; neighbours 6 O at 1.90 Å, 1 Ti at 2.88 Å
Mn ×8; neighbours 6 O at 1.90 Å, 1 Ti at 2.88 Å
Mn ×8; neighbours 6 O at 1.90 Å, 2 Ti at 2.85 Å
Mn ×2; neighbours 6 O at 1.90 Å, 2 Ti at 2.88 Å
O ×8; neighbours 2 Mn at 1.91 Å, 1 Ti at 1.96 Å
O ×4; neighbours 2 Mn at 1.90 Å, 1 Ti at 1.97 Å
O ×4; neighbours 3 Mn at 1.91 Å
O ×4; neighbours 2 Mn at 1.90 Å, 1 Ti at 1.96 Å
O ×4; neighbours 3 Mn at 1.91 Å
O ×8; neighbours 3 Mn at 1.90 Å
O ×8; neighbours 2 Mn at 1.91 Å, 1 Ti at 1.96 Å
O ×4; neighbours 3 Mn at 1.90 Å
O ×4; neighbours 3 Mn at 1.90 Å
O ×4; neighbours 2 Mn at 1.90 Å, 1 Ti at 1.95 Å
O ×4; neighbours 3 Mn at 1.90 Å
O ×8; neighbours 2 Mn at 1.90 Å, 1 Ti at 1.95 Å
O ×8; neighbours 2 Mn at 1.90 Å, 1 Ti at 1.96 Å
O ×4; neighbours 3 Mn at 1.90 Å
O ×4; neighbours 2 Mn at 1.90 Å, 1 Ti at 1.95 Å
Volume 164.4 Å³ per formula unit, formation energy -30.07 eV per formula unit

### Co4ZnGa11
Space group P2/m (No. 10), 16 atoms in the conventional cell
Cell: a = 6.205 Å, b = 6.320 Å, c = 6.270 Å, β = 90.23 °
Zn ×1; neighbours 2 Co at 2.43 Å, 8 Ga at 2.77–2.84 Å
Ga ×4; neighbours 3 Co at 2.36–2.44 Å, 5 Ga at 2.73–3.03 Å, 1 Zn at 2.77 Å
Ga ×4; neighbours 3 Co at 2.35–2.47 Å, 4 Ga at 2.68–2.88 Å, 1 Zn at 2.84 Å
Ga ×1; neighbours 2 Co at 2.36 Å, 8 Ga at 2.86–2.90 Å
Ga ×1; neighbours 2 Co at 2.32 Å, 8 Ga at 2.83–2.88 Å
Ga ×1; neighbours 2 Co at 2.35 Å, 8 Ga at 2.82–2.85 Å
Co ×2; neighbours 8 Ga at 2.35–2.47 Å, 1 Co at 2.73 Å
Co ×2; neighbours 7 Ga at 2.32–2.44 Å, 1 Zn at 2.43 Å, 1 Co at 2.68 Å
Volume 245.9 Å³ per formula unit, formation energy -4.54 eV per formula unit